## Relaxed crystal structure (calculated, ±0.03 eV/atom)

RbSO3F
Space group Pnma (No. 62), 24 atoms in the conventional cell
Cell: a = 8.747 Å, b = 5.994 Å, c = 7.413 Å
Rb ×4 at 0.8227 0.2500 0.8366; neighbours 9 O at 2.88–3.65 Å, 3 F at 2.99–3.26 Å
S ×4 at 0.9406 0.2500 0.2975; neighbours 3 O at 1.43 Å, 1 F at 1.60 Å
O ×8 at 0.9162 0.0483 0.1963; neighbours 1 S at 1.44 Å, 3 Rb at 2.91–3.04 Å
O ×4 at 0.0705 0.2500 0.4146; neighbours 1 S at 1.43 Å, 3 Rb at 2.88–3.65 Å
F ×4 at 0.7990 0.2500 0.4339; neighbours 1 S at 1.60 Å, 3 Rb at 2.99–3.26 Å
Volume 97.2 Å³ per formula unit, formation energy -2.057 eV/atom